# Crystal structures (computed, ±1.2 kcal/mol per atom)

MgZn3
Space group P-6m2 (No. 187), 4 atoms in the conventional cell
Cell: a = 2.957 Å, c = 8.736 Å
Mg ×1 at 0.3333 0.6667 0.5000; neighbours 6 Zn at 2.85 Å, 6 Mg at 2.96 Å
Zn ×1 at 0.3333 0.6667 0.0000; neighbours 12 Zn at 2.69–2.96 Å
Zn ×2 at 0.6667 0.3333 0.7616; neighbours 9 Zn at 2.69–2.96 Å, 3 Mg at 2.85 Å
Volume 66.1 Å³ per formula unit, formation energy 3 kcal/mol
Same arrangement of atoms: Ag3In

---

LiMnN2
Space group I-42d (No. 122), 16 atoms in the conventional cell
Cell: a = 4.532 Å, c = 8.308 Å
Li ×4 at 0.5000 0.0000 0.7500; neighbours 4 N at 2.08 Å
Mn ×4 at 0.0000 0.5000 0.7500; neighbours 4 N at 1.77 Å
N ×8 at 0.1923 0.7500 0.6250; neighbours 2 Mn at 1.77 Å, 2 Li at 2.08 Å
Volume 42.7 Å³ per formula unit, formation energy -15 kcal/mol
Same arrangement of atoms: CdGeP2, AgGaTe2, AgAlS2, AlCrN2

---

Sc2IrPt
Space group Cmmm (No. 65), 8 atoms in the conventional cell
Cell: a = 6.263 Å, b = 6.740 Å, c = 3.197 Å
Sc ×4 at 0.2500 0.7500 0.5000; neighbours 4 Pt at 2.80 Å, 4 Ir at 2.80 Å, 6 Sc at 3.13–3.37 Å
Ir ×2 at 0.5000 0.0000 0.0000; neighbours 8 Sc at 2.80 Å, 4 Pt at 3.13–3.37 Å, 2 Ir at 3.20 Å
Pt ×2 at 0.0000 0.0000 0.0000; neighbours 8 Sc at 2.80 Å, 4 Ir at 3.13–3.37 Å, 2 Pt at 3.20 Å
Volume 67.5 Å³ per formula unit, formation energy -101 kcal/mol